## MgZRe2O8, Z = Mn, Co, Ni and Zn, space group C2/m (No. 12) (calculated, ±0.03 eV per atom)

- MgMnRe2O8: a 8.860 Å, b 6.169 Å, c 5.621 Å, β 96.1 °, volume per formula unit 152.7 Å³, formation energy -21.51 eV per formula unit
- MgCoRe2O8: a 8.829 Å, b 6.127 Å, c 5.416 Å, β 97.0 °, volume per formula unit 145.4 Å³, formation energy -19.74 eV per formula unit
- MgNiRe2O8: a 8.817 Å, b 6.101 Å, c 5.341 Å, β 96.6 °, volume per formula unit 142.7 Å³, formation energy -19.66 eV per formula unit
- MgZnRe2O8: a 8.822 Å, b 6.144 Å, c 5.480 Å, β 98.3 °, volume per formula unit 147.0 Å³, formation energy -20.66 eV per formula unit

## MgQS2, Q = Ti, V, Mn, Co and Ni, space group R3m (No. 160) (±3 kJ/mol per atom)

compound  a (Å)  c (Å)   volume per formula unit (Å³)  Q–S distance (Å)  energy of formation (kJ/mol)
MgTiS2    3.460  19.178  66.3                          2.52              -542
MgVS2     3.558  18.652  68.2                          2.53              -480
MgMnS2    3.618  18.875  71.3                          2.58              -504
MgCoS2    3.556  18.362  67.0                          2.50              -340
MgNiS2    3.518  18.059  64.5                          2.44              -351

## MgGSi2O6, G = Ti, V, Mn, Fe and Co, space group Pbca (No. 61)

compound   a (Å)  b (Å)   c (Å)  volume per formula unit (Å³)  G–O distance (Å)  formation energy (kJ/mol)
MgTiSi2O6  5.201  18.345  8.900  106.2                         2.13              -2926
MgVSi2O6   5.160  18.347  8.783  103.9                         2.10              -2888
MgMnSi2O6  5.222  18.364  8.858  106.2                         2.08              -2911
MgFeSi2O6  5.189  18.218  8.871  104.8                         1.99              -2774
MgCoSi2O6  5.162  18.152  8.824  103.4                         1.99              -2735

## MgCr2M4, M = O, S and Se, space group Fd-3m (No. 227) (±0.03 eV per atom)

compound  a (Å)   M–Mg distance (Å)  energy of formation (eV per formula unit)
MgCr2O4   8.315   1.96               -18.39
MgCr2S4   10.119  2.41               -8.17
MgCr2Se4  10.634  2.53               -6.68

## MgT2Se4, T = Nd, Sm, Eu, Tb, Dy, Tm, Yb and Lu, space group Fd-3m (No. 227) (±0.03 eV/atom)

| compound | a (Å) | T–Se distance (Å) | formation energy from the elements (eV/atom) |
| --- | --- | --- | --- |
| MgNd2Se4 | 11.802 | 2.92 | -1.926 |
| MgSm2Se4 | 11.720 | 2.89 | -1.925 |
| MgEu2Se4 | 11.684 | 2.88 | -1.671 |
| MgTb2Se4 | 11.595 | 2.86 | -1.950 |
| MgDy2Se4 | 11.574 | 2.84 | -1.971 |
| MgTm2Se4 | 11.482 | 2.81 | -1.969 |
| MgYb2Se4 | 11.433 | 2.80 | -1.774 |
| MgLu2Se4 | 11.394 | 2.79 | -1.957 |

## MgJVS4, J = La, Sm, Dy and Lu, space group Imma (No. 74) (±3 kJ/mol per atom)

compound: MgLaVS4, MgSmVS4, MgDyVS4, MgLuVS4
a (Å): 7.593, 7.520, 7.473, 7.432
b (Å): 7.860, 7.711, 7.641, 7.537
c (Å): 10.852, 10.647, 10.566, 10.517
J–S distance (Å): 2.80, 2.72, 2.67, 2.63
formation energy from the elements (kJ/mol): -1060, -1089, -1121, -1126